ErFe4Ge2 polymorphs (calculated, ±5 kJ/mol)

a) Pnnm, 102.3 Å³ per formula unit, energy above the lowest 0.0 kJ/mol; a = 6.657 Å, b = 7.610 Å, c = 4.038 Å
   Er (0.000, 0.000, 0.000): 6 Ge at 2.93–2.95 Å, 14 Fe at 3.03–3.93 Å, 2 Er at 4.04 Å
   Fe (0.935, 0.650, 0.500): 3 Ge at 2.40 Å, 6 Fe at 2.44–2.93 Å, 4 Er at 3.11–3.93 Å
   Fe (0.357, 0.122, 0.500): 6 Fe at 2.46–2.93 Å, 4 Ge at 2.46–2.69 Å, 3 Er at 3.03–3.26 Å
   Ge (0.744, 0.686, 0.000): 7 Fe at 2.40–2.69 Å, 3 Er at 2.93–2.95 Å

b) P4_2/mnm, 101.2 Å³ per formula unit, energy above the lowest 14.8 kJ/mol; a = 7.250 Å, c = 3.852 Å
   Er (0.500, 0.500, 0.000): 6 Ge at 2.92 Å, 12 Fe at 3.15–3.27 Å, 2 Er at 3.85 Å
   Fe (0.409, 0.854, 0.500): 4 Ge at 2.44–3.25 Å, 6 Fe at 2.50–2.69 Å, 3 Er at 3.15–3.27 Å
   Ge (0.215, 0.785, 0.000): 8 Fe at 2.44–3.25 Å, 3 Er at 2.92 Å